TlMgFeV4S8 polymorphs (calculated, from a machine-learned potential, ±7 meV/atom)

a) Cm, 272.1 Å³ per formula unit, energy above the lowest 31 meV/atom; a = 18.750 Å, b = 3.437 Å, c = 8.965 Å, β = 109.7 °
   Mg: 4 S at 2.37–2.44 Å
   Tl: 7 S at 2.94–3.30 Å
   V: 6 S at 2.37–2.52 Å
   Fe: 5 S at 2.27–2.47 Å
   S: 0 to 2 Mg at 2.37–2.44 Å, 2 to 5 V at 2.37–2.52 Å, 0 to 2 Tl at 2.94–3.30 Å, 0 to 2 Fe at 2.27–2.47 Å

b) Cm, 268.4 Å³ per formula unit, energy above the lowest 0 meV/atom; a = 18.431 Å, b = 3.414 Å, c = 8.928 Å, β = 107.1 °
   Mg: 5 S at 2.46–2.56 Å
   Tl: 7 S at 2.91–3.53 Å
   V: 6 S at 2.35–2.57 Å, 0 to 1 V at 2.80 Å
   Fe: 5 S at 2.27–2.43 Å
   S: 2 to 5 V at 2.35–2.57 Å, 0 to 2 Tl at 2.91–3.53 Å, 0 to 2 Mg at 2.46–2.56 Å, 0 to 2 Fe at 2.27–2.43 Å

* * *

TlMgMnV4S8 polymorphs

1) Cm, 274.9 Å³ per formula unit, relative energy 0 meV/atom; a = 18.606 Å, b = 3.472 Å, c = 8.829 Å, β = 105.4 °
   Mg: 5 S at 2.48–2.57 Å
   Mn: 6 S at 2.46–2.67 Å
   Tl: 5 S at 2.97–3.52 Å
   V: 6 S at 2.36–2.54 Å, 0 to 1 V at 2.78 Å
   S: 2 to 5 V at 2.36–2.54 Å, 0 to 2 Tl at 2.97–3.52 Å, 0 to 2 Mg at 2.48–2.57 Å, 0 to 2 Mn at 2.46–2.67 Å

2) Cm, 279.6 Å³ per formula unit, relative energy 27 meV/atom; a = 19.180 Å, b = 3.466 Å, c = 8.942 Å, β = 109.8 °
   Mg: 4 S at 2.39–2.44 Å
   Mn: 5 S at 2.37–2.58 Å
   Tl: 7 S at 2.97–3.45 Å
   V: 6 S at 2.37–2.53 Å
   S: 0 to 2 Mg at 2.39–2.44 Å, 2 to 5 V at 2.37–2.53 Å, 0 to 2 Tl at 2.97–3.45 Å, 0 to 2 Mn at 2.37–2.58 Å

3) Cm, 286.9 Å³ per formula unit, relative energy 80 meV/atom; a = 18.631 Å, b = 3.485 Å, c = 8.860 Å, β = 93.9 °
   Mg: 4 S at 2.37–2.49 Å
   Mn: 6 S at 2.46–2.60 Å
   Tl: 5 S at 2.85–3.23 Å
   V: 6 S at 2.35–2.60 Å, 0 to 1 V at 2.85 Å
   S: 0 to 2 Mg at 2.37–2.49 Å, 1 to 5 V at 2.35–2.60 Å, 0 to 2 Tl at 2.85–3.23 Å, 0 to 2 Mn at 2.46–2.60 Å

* * *

TlV12S16 polymorphs (±4 kcal/mol)

A) P-1, 468.3 Å³ per formula unit, relative energy 4.2 kcal/mol; a = 3.244 Å, b = 9.132 Å, c = 15.805 Å, α = 90.0 °, β = 90.0 °, γ = 90.0 °
   Tl: 6 S at 3.07–3.09 Å
   V: 6 S at 2.32–2.54 Å, 2 V at 2.77–2.79 Å
   S: 4 to 6 V at 2.32–2.54 Å, 0 to 1 Tl at 3.07–3.09 Å

B) Cm, 468.3 Å³ per formula unit, relative energy 0.0 kcal/mol; a = 18.274 Å, b = 6.476 Å, c = 9.140 Å, β = 120.0 °
   Tl: 9 S at 3.01–3.36 Å
   V: 6 S at 2.32–2.53 Å, 2 V at 2.74–2.80 Å
   S: 4 to 6 V at 2.32–2.53 Å, 0 to 1 Tl at 3.01–3.36 Å

* * *

Crystal structures (±1.2 kcal/mol per atom)

### Na2TlVF6
Space group Fm-3m (No. 225), 40 atoms in the conventional cell
Cell: a = 8.941 Å
Na ×8
Tl ×4; neighbours 6 F at 2.55 Å
V ×4; neighbours 6 F at 1.92 Å
F ×24; neighbours 1 V at 1.92 Å, 1 Tl at 2.55 Å
Volume 178.7 Å³ per formula unit, formation energy −602 kcal/mol
Same arrangement of atoms: Na2TlAlF6

---

### SrAl2Ga2
Space group I4/mmm (No. 139), 10 atoms in the conventional cell
Cell: a = 4.362 Å, c = 10.980 Å
Sr ×2; neighbours 8 Ga at 3.33 Å, 8 Al at 3.51 Å, 4 Sr at 4.36 Å
Al ×4; neighbours 4 Ga at 2.64 Å, 4 Sr at 3.51 Å
Ga ×4; neighbours 1 Ga at 2.53 Å, 4 Al at 2.64 Å, 4 Sr at 3.33 Å
Volume 104.4 Å³ per formula unit, formation energy −48 kcal/mol

---

### MgCoYW2O8
Space group P1 (No. 1), 13 atoms in the conventional cell
Cell: a = 5.344 Å, b = 5.632 Å, c = 6.018 Å, α = 106.96 °, β = 90.93 °, γ = 117.97 °
Y ×1; neighbours 6 O at 2.20–2.29 Å
Mg ×1; neighbours 6 O at 2.00–2.22 Å
Co ×1; neighbours 6 O at 2.04–2.19 Å, 1 W at 2.64 Å
W ×1; neighbours 6 O at 1.83–2.14 Å, 1 Co at 2.64 Å
W ×1; neighbours 6 O at 1.81–2.09 Å
O ×1; neighbours 1 W at 1.97 Å, 1 Mg at 2.03 Å, 1 Co at 2.19 Å, 1 Y at 2.22 Å
O ×1; neighbours 1 W at 1.83 Å, 1 Co at 2.04 Å, 1 Y at 2.21 Å
O ×1; neighbours 1 Mg at 2.00 Å, 2 W at 2.05–2.07 Å, 1 Co at 2.19 Å
O ×1; neighbours 2 W at 2.00–2.14 Å, 1 Mg at 2.21 Å, 1 Y at 2.27 Å
O ×1; neighbours 1 W at 1.81 Å, 1 Mg at 2.03 Å, 1 Y at 2.29 Å
O ×1; neighbours 1 W at 1.95 Å, 1 Co at 2.10 Å, 1 Mg at 2.18 Å, 1 Y at 2.20 Å
O ×1; neighbours 2 W at 2.04–2.09 Å, 1 Co at 2.18 Å, 1 Mg at 2.22 Å
O ×1; neighbours 2 W at 2.05 Å, 1 Co at 2.18 Å, 1 Y at 2.23 Å
Volume 150.5 Å³ per formula unit, formation energy −705 kcal/mol

* * *

VTl3 polymorphs (±0.6 kcal/mol)

A) I4/mmm, 90.0 Å³ per formula unit, relative energy 0.0 kcal/mol
   Tl: 8 Tl at 3.07–3.23 Å, 4 V at 3.23 Å
   Tl: 4 V at 3.07 Å, 8 Tl at 3.23 Å
   V: 12 Tl at 3.07–3.23 Å

B) Pm-3m, 91.0 Å³ per formula unit, relative energy 1.5 kcal/mol
   Tl: 4 V at 3.18 Å, 8 Tl at 3.18 Å
   V: 12 Tl at 3.18 Å

* * *

TlMW2O8 (C2/c), M = Ce, Pr, Nd, Sm, Eu, Gd and Tb (±0.7 kcal/mol per atom)

compound  a (Å)   b (Å)   c (Å)  β (°)  formation energy from the elements (kcal/mol)
TlCeW2O8  10.808  10.703  7.592  130.5  -696
TlPrW2O8  10.778  10.666  7.576  130.5  -693
TlNdW2O8  10.749  10.625  7.564  130.5  -694
TlSmW2O8  10.697  10.559  7.537  130.5  -694
TlEuW2O8  10.685  10.539  7.534  130.5  -673
TlGdW2O8  10.661  10.507  7.521  130.5  -695
TlTbW2O8  10.636  10.474  7.503  130.5  -697

* * *

TlW6O18 polymorphs (±4 kcal/mol)

A) P1, 355.0 Å³ per formula unit, energy above the lowest 1.4 kcal/mol; a = 7.398 Å, b = 7.412 Å, c = 7.413 Å, α = 90.1 °, β = 90.0 °, γ = 119.2 °
   Tl: 5 O at 2.97–3.07 Å
   W: 6 O at 1.77–2.14 Å
   O: 2 W at 1.77–2.14 Å, 0 to 1 Tl at 2.97–3.07 Å

B) P-31m, 357.4 Å³ per formula unit, energy above the lowest 0.0 kcal/mol; a = 7.413 Å, c = 7.508 Å
   W: 6 O at 1.80–2.06 Å
   O: 2 W at 1.80–2.06 Å

* * *

NaYTl2 polymorphs (±0.6 kcal/mol)

1) P4/mmm, 102.2 Å³ per formula unit, energy above the lowest 0.0 kcal/mol
   Na: 8 Tl at 3.21 Å, 2 Na at 3.67 Å, 4 Y at 3.73 Å
   Y: 8 Tl at 3.21 Å, 2 Y at 3.67 Å, 4 Na at 3.73 Å
   Tl: 4 Y at 3.21 Å, 4 Na at 3.21 Å

2) Fm-3m, 101.5 Å³ per formula unit, energy above the lowest 5.0 kcal/mol
   Na: 8 Tl at 3.21 Å, 6 Y at 3.70 Å
   Y: 8 Tl at 3.21 Å, 6 Na at 3.70 Å
   Tl: 4 Na at 3.21 Å, 4 Y at 3.21 Å